# Relaxed crystal structures (computed, ±5 kJ/mol per atom)

Ca2AuCd
Space group P4/mmm (No. 123), 4 atoms in the conventional cell
Cell: a = 5.193 Å, c = 3.726 Å
Ca ×2 at 0.0000 0.5000 0.5000
Cd ×1 at 0.0000 0.0000 0.0000
Au ×1 at 0.5000 0.5000 0.0000
Volume 100.5 Å³ per formula unit, formation energy -169 kJ/mol

---

CaAuCd
Space group Pnma (No. 62), 12 atoms in the conventional cell
Cell: a = 7.327 Å, b = 4.339 Å, c = 8.710 Å
Ca ×4 at 0.5404 0.2500 0.3199
Cd ×4 at 0.3589 0.7500 0.0604
Au ×4 at 0.7536 0.2500 0.6300
Volume 69.2 Å³ per formula unit, formation energy -165 kJ/mol

---

Ca11Au4Cd18
Space group I4_1md (No. 109), 132 atoms in the conventional cell
Cell: a = 10.223 Å, c = 30.438 Å
Ca ×4 at 0.5000 0.5000 0.7729
Ca ×4 at 0.0000 0.5000 0.2330
Ca ×4 at 0.0000 0.5000 0.8744
Ca ×8 at 0.2926 0.5000 0.9433
Ca ×8 at 0.2032 0.5000 0.0577
Ca ×8 at 0.7801 0.0000 0.1605
Ca ×8 at 0.7061 0.0000 0.8346
Cd ×16 at 0.2824 0.6480 0.8415
Cd ×16 at 0.2198 0.3540 0.1585
Cd ×16 at 0.2487 0.7763 0.0007
Cd ×8 at 0.0000 0.6413 0.9814
Cd ×8 at 0.5000 0.3576 0.0183
Cd ×8 at 0.7041 0.0000 0.9430
Au ×4 at 0.5000 0.5000 0.8732
Au ×4 at 0.0000 0.5000 0.1295
Au ×8 at 0.7905 0.0000 0.0561
Volume 795.2 Å³ per formula unit, formation energy -1289 kJ/mol

---

CaAuGa
Space group Pnma (No. 62), 12 atoms in the conventional cell
Cell: a = 7.220 Å, b = 4.507 Å, c = 7.671 Å
Ca ×4 at 0.4940 0.7500 0.8016
Ga ×4 at 0.1797 0.2500 0.9203
Au ×4 at 0.7937 0.2500 0.9060
Volume 62.4 Å³ per formula unit, formation energy -197 kJ/mol

---

Ca2AuGa7
Space group P4mm (No. 99), 10 atoms in the conventional cell
Cell: a = 4.191 Å, c = 11.182 Å
Ca ×1 at 0.0000 0.0000 0.0032
Ca ×1 at 0.5000 0.5000 0.4979
Ga ×2 at 0.0000 0.5000 0.2503
Ga ×2 at 0.5000 0.0000 0.7486
Ga ×1 at 0.0000 0.0000 0.6100
Ga ×1 at 0.0000 0.0000 0.3902
Ga ×1 at 0.5000 0.5000 0.8893
Au ×1 at 0.5000 0.5000 0.1116
Volume 196.4 Å³ per formula unit, formation energy -450 kJ/mol

---

CaAu3Ga
Space group Pa-3 (No. 205), 40 atoms in the conventional cell
Cell: a = 9.041 Å
Ca ×8 at 0.3944 0.3944 0.3944
Ga ×8 at 0.8982 0.6018 0.3982
Au ×24 at 0.5800 0.2618 0.1446
Volume 92.4 Å³ per formula unit, formation energy -259 kJ/mol

---

Ca4Au5Ge3
Space group Cm (No. 8), 24 atoms in the conventional cell
Cell: a = 10.589 Å, b = 4.493 Å, c = 10.555 Å, β = 94.80 °
Ca ×2 at 0.8164 0.5000 0.6888
Ca ×2 at 0.8087 0.0000 0.1838
Ca ×2 at 0.6110 0.0000 0.8988
Ca ×2 at 0.6078 0.5000 0.3940
Ge ×2 at 0.8257 0.0000 0.4873
Ge ×2 at 0.5163 0.5000 0.6684
Ge ×2 at 0.5120 0.0000 0.1822
Au ×2 at 0.8183 0.5000 0.9900
Au ×2 at 0.6145 0.0000 0.6037
Au ×2 at 0.5931 0.5000 0.1088
Au ×2 at 0.9076 0.0000 0.8772
Au ×2 at 0.8962 0.5000 0.3893
Volume 250.2 Å³ per formula unit, formation energy -773 kJ/mol

---

Ca13Au50Ge22
Space group Im-3 (No. 204), 170 atoms in the conventional cell
Cell: a = 14.599 Å
Ca ×2 at 0.5000 0.5000 0.5000
Ca ×24 at 0.8071 0.6884 0.5000
Ge ×24 at 0.5873 0.7295 0.5000
Ge ×12 at 0.0000 0.5000 0.7028
Ge ×8 at 0.7500 0.7500 0.7500
Au ×48 at 0.6980 0.8368 0.6028
Au ×24 at 0.8579 0.9023 0.5000
Au ×16 at 0.6427 0.6427 0.6427
Au ×12 at 0.0000 0.0000 0.3986
Volume 1555.6 Å³ per formula unit, formation energy -2633 kJ/mol